Crystal structures (calculated, from a machine-learned potential, ±0.05 eV/atom)

### PdAl
Space group P2_13 (No. 198), 8 atoms in the conventional cell
Cell: a = 4.840 Å
Al ×4 at 0.3439 0.3439 0.3439
Pd ×4 at 0.6475 0.6475 0.6475
Volume 28.3 Å³ per formula unit, formation energy −0.961 eV/atom

### PdAl3
Space group Pm-3m (No. 221), 4 atoms in the conventional cell
Cell: a = 3.921 Å
Al ×3 at 0.5000 0.0000 0.0000
Pd ×1 at 0.5000 0.5000 0.5000
Volume 60.3 Å³ per formula unit, formation energy −0.343 eV/atom

### PrPdAl
Space group P-62m (No. 189), 9 atoms in the conventional cell
Cell: a = 7.192 Å, c = 4.173 Å
Pr ×3 at 0.4210 0.4210 0.0000
Al ×3 at 0.7707 0.7707 0.5000
Pd ×2 at 0.6667 0.3333 0.5000
Pd ×1 at 0.0000 0.0000 0.0000
Volume 62.3 Å³ per formula unit, formation energy −0.852 eV/atom

### PrPd2Al
Space group Pnma (No. 62), 16 atoms in the conventional cell
Cell: a = 7.440 Å, b = 6.961 Å, c = 5.854 Å
Pr ×4 at 0.4679 0.7500 0.3457
Al ×4 at 0.1186 0.7500 0.6551
Pd ×8 at 0.3227 0.5519 0.9128
Volume 75.8 Å³ per formula unit, formation energy −0.925 eV/atom